# AlW2O4 polymorphs (calculated, from a machine-learned potential, ±1.1 kcal/mol)

1) C2, 75.0 Å³ per formula unit, relative energy 0.0 kcal/mol
   Al: 6 O at 1.86–1.97 Å
   Al: 6 O at 1.83–1.97 Å
   W: 4 O at 2.06–2.18 Å, 3 W at 2.36–2.87 Å
   W: 4 O at 1.91–2.10 Å, 2 W at 2.59–2.78 Å
   O: 2 Al at 1.95–1.97 Å, 2 W at 2.10–2.14 Å
   O: 2 Al at 1.91–1.97 Å, 2 W at 2.06 Å
   O: 1 Al at 1.83 Å, 2 W at 1.91–2.15 Å
   O: 1 Al at 1.86 Å, 2 W at 1.92–2.18 Å

2) R3m, 73.9 Å³ per formula unit, relative energy 10.0 kcal/mol
   Al: 4 O at 1.73 Å
   Al: 4 O at 1.72–1.75 Å
   W: 6 O at 2.09–2.24 Å, 3 W at 2.71–2.72 Å
   W: 6 O at 2.10–2.25 Å, 3 W at 2.72 Å
   O: 1 Al at 1.73 Å, 3 W at 2.10–2.16 Å
   O: 1 Al at 1.75 Å, 3 W at 2.15–2.25 Å
   O: 1 Al at 1.72 Å, 3 W at 2.09 Å
   O: 1 Al at 1.75 Å, 3 W at 2.24 Å

---

# Relaxed crystal structures (±0.05 eV/atom)

### W2CuAl5
Space group P4/mmm (No. 123), 8 atoms in the conventional cell
Cell: a = 3.756 Å, c = 8.206 Å
Al ×4; neighbours 6 Al at 2.66–2.85 Å, 2 Cu at 2.71 Å, 4 W at 2.71–2.85 Å
Al ×1; neighbours 4 W at 2.66 Å, 8 Al at 2.85 Å
Cu ×1; neighbours 4 W at 2.66 Å, 8 Al at 2.71 Å
W ×1; neighbours 12 Al at 2.66–2.85 Å, 4 W at 3.76 Å
W ×1; neighbours 4 Cu at 2.66 Å, 8 Al at 2.71 Å, 4 W at 3.76 Å
Volume 115.8 Å³ per formula unit, formation energy -0.139 eV/atom

### PbEr2Si2O8
Space group P3 (No. 143), 39 atoms in the conventional cell
Cell: a = 9.629 Å, c = 6.853 Å
Er ×3; neighbours 6 O at 2.11–2.39 Å
Er ×3; neighbours 6 O at 2.08–2.37 Å
Si ×3; neighbours 4 O at 1.61–1.65 Å
Si ×3; neighbours 4 O at 1.61–1.64 Å
Pb ×1; neighbours 6 O at 2.33–2.96 Å
Pb ×1; neighbours 9 O at 2.41–3.08 Å
Pb ×1; neighbours 6 O at 2.44–2.75 Å
O ×3; neighbours 1 Si at 1.63 Å, 2 Er at 2.29–2.37 Å
O ×3; neighbours 1 Si at 1.63 Å, 2 Er at 2.29–2.39 Å, 1 Pb at 3.08 Å
O ×3; neighbours 1 Si at 1.64 Å, 2 Er at 2.32–2.38 Å
O ×3; neighbours 1 Si at 1.63 Å, 2 Er at 2.27–2.36 Å
O ×3; neighbours 1 Si at 1.61 Å, 1 Er at 2.08 Å, 1 Pb at 2.96 Å
O ×3; neighbours 1 Si at 1.63 Å, 1 Er at 2.11 Å, 2 Pb at 2.75–2.80 Å
O ×3; neighbours 1 Si at 1.65 Å, 1 Er at 2.36 Å, 2 Pb at 2.41–2.44 Å
O ×3; neighbours 1 Si at 1.61 Å, 1 Er at 2.26 Å, 1 Pb at 2.33 Å
Volume 183.4 Å³ per formula unit, formation energy -3.130 eV/atom

### Rb3Hg
Space group Fm-3m (No. 225), 16 atoms in the conventional cell
Cell: a = 9.603 Å
Rb ×8; neighbours 10 Rb at 4.16–4.80 Å, 4 Hg at 4.16 Å
Rb ×4; neighbours 8 Rb at 4.16 Å
Hg ×4; neighbours 8 Rb at 4.16 Å
Volume 221.4 Å³ per formula unit, formation energy 0.006 eV/atom

### Na4MgBi2O6
Space group P1 (No. 1), 13 atoms in the conventional cell
Cell: a = 5.708 Å, b = 6.000 Å, c = 6.837 Å, α = 86.72 °, β = 84.34 °, γ = 61.90 °
Na ×1; neighbours 4 O at 2.20–2.80 Å
Na ×1; neighbours 4 O at 2.23–2.56 Å
Na ×1; neighbours 4 O at 2.30–2.57 Å
Na ×1; neighbours 5 O at 2.28–2.53 Å
Mg ×1; neighbours 4 O at 1.93–2.02 Å
Bi ×1; neighbours 3 O at 2.03–2.15 Å
Bi ×1; neighbours 4 O at 2.07–2.74 Å
O ×1; neighbours 1 Mg at 1.99 Å, 1 Bi at 2.14 Å, 3 Na at 2.35–2.80 Å
O ×1; neighbours 1 Mg at 2.02 Å, 1 Bi at 2.15 Å, 3 Na at 2.26–2.47 Å
O ×1; neighbours 1 Mg at 1.98 Å, 1 Bi at 2.11 Å, 2 Na at 2.30–2.44 Å
O ×1; neighbours 1 Mg at 1.93 Å, 1 Bi at 2.07 Å, 2 Na at 2.53–2.57 Å
O ×1; neighbours 1 Bi at 2.08 Å, 4 Na at 2.20–2.56 Å
O ×1; neighbours 2 Bi at 2.03–2.74 Å, 3 Na at 2.22–2.44 Å
Volume 205.5 Å³ per formula unit, formation energy -1.628 eV/atom

### Rb3IrN6O12
Space group P1 (No. 1), 22 atoms in the conventional cell
Cell: a = 7.241 Å, b = 7.257 Å, c = 9.525 Å, α = 90.86 °, β = 106.64 °, γ = 115.23 °
Rb ×1; neighbours 6 O at 2.79–3.36 Å, 3 N at 2.95–2.98 Å
Rb ×1; neighbours 8 O at 2.76–3.76 Å, 3 N at 3.00–3.05 Å
Rb ×1; neighbours 9 O at 2.70–3.72 Å, 2 N at 3.44–3.78 Å
Ir ×1; neighbours 4 N at 1.73–2.07 Å
N ×1; neighbours 1 Ir at 1.74 Å, 2 Rb at 2.98–3.02 Å
N ×1; neighbours 2 N at 1.20–1.54 Å, 1 Rb at 3.78 Å
N ×1; neighbours 2 N at 1.20–1.53 Å, 1 Rb at 3.44 Å
N ×1; neighbours 1 Ir at 1.73 Å, 2 Rb at 2.95–3.05 Å
N ×1; neighbours 1 Ir at 1.74 Å, 2 Rb at 2.95–3.00 Å
N ×1; neighbours 2 N at 1.53 Å, 1 Ir at 2.07 Å
O ×1; neighbours 1 O at 1.34 Å, 2 Rb at 2.70–2.76 Å
O ×1; neighbours 1 O at 1.20 Å, 2 Rb at 3.25–3.31 Å
O ×1; neighbours 1 O at 1.21 Å, 1 Rb at 3.16 Å
O ×1; neighbours 1 O at 1.21 Å, 2 Rb at 3.28–3.76 Å
O ×1; neighbours 1 O at 1.21 Å, 1 Rb at 3.54 Å
O ×1; neighbours 1 O at 1.20 Å, 1 Rb at 3.29 Å
O ×1; neighbours 1 O at 1.33 Å, 2 Rb at 2.78–2.81 Å
O ×1; neighbours 1 O at 1.21 Å, 2 Rb at 3.26–3.51 Å
O ×1; neighbours 1 O at 1.34 Å, 3 Rb at 2.76–2.86 Å
O ×1; neighbours 1 O at 1.21 Å, 3 Rb at 3.36–3.72 Å
O ×1; neighbours 1 O at 1.21 Å, 1 Rb at 3.22 Å
O ×1; neighbours 1 O at 1.33 Å, 3 Rb at 2.79–2.97 Å
Volume 428.3 Å³ per formula unit, formation energy 0.252 eV/atom

### TlVTeO5
Space group Pna2_1 (No. 33), 32 atoms in the conventional cell
Cell: a = 7.271 Å, b = 8.600 Å, c = 7.876 Å
Tl ×4; neighbours 7 O at 2.73–3.07 Å
V ×4; neighbours 6 O at 1.66–2.23 Å
Te ×4; neighbours 4 O at 1.86–2.39 Å
O ×4; neighbours 2 V at 1.66–2.23 Å, 2 Tl at 2.78–2.84 Å
O ×4; neighbours 1 Te at 1.86 Å, 1 V at 2.15 Å, 2 Tl at 2.73–2.78 Å
O ×4; neighbours 1 V at 1.66 Å, 1 Tl at 2.94 Å
O ×4; neighbours 2 Te at 1.93–2.39 Å, 1 V at 1.96 Å
O ×4; neighbours 1 Te at 1.90 Å, 1 V at 1.93 Å, 2 Tl at 2.81–3.07 Å
Volume 123.1 Å³ per formula unit, formation energy -1.667 eV/atom

### K2U2O7
Space group Pm (No. 6), 11 atoms in the conventional cell
Cell: a = 6.928 Å, b = 4.006 Å, c = 6.956 Å, β = 109.33 °
K ×1; neighbours 7 O at 2.66–3.21 Å
K ×1; neighbours 8 O at 2.73–3.23 Å
U ×1; neighbours 7 O at 1.84–2.52 Å
U ×1; neighbours 6 O at 1.88–2.25 Å
O ×1; neighbours 1 U at 1.88 Å, 3 K at 2.73 Å
O ×1; neighbours 1 U at 1.84 Å, 3 K at 2.74 Å
O ×1; neighbours 1 U at 1.88 Å, 3 K at 2.66–2.73 Å
O ×1; neighbours 1 U at 1.84 Å, 3 K at 2.67–2.74 Å
O ×1; neighbours 3 U at 2.23–2.25 Å, 1 K at 3.23 Å
O ×1; neighbours 3 U at 2.14–2.48 Å, 1 K at 3.21 Å
O ×1; neighbours 3 U at 2.18–2.52 Å, 1 K at 3.13 Å
Volume 182.2 Å³ per formula unit, formation energy -3.028 eV/atom

### KEu3
Space group I4/mmm (No. 139), 8 atoms in the conventional cell
Cell: a = 5.943 Å, c = 12.115 Å
K ×2; neighbours 12 Eu at 4.20–4.24 Å
Eu ×4; neighbours 8 Eu at 4.20–4.24 Å, 4 K at 4.24 Å
Eu ×2; neighbours 4 K at 4.20 Å, 8 Eu at 4.24 Å
Volume 213.9 Å³ per formula unit, formation energy 0.143 eV/atom

---

# Mg14WAl polymorphs (±7 meV/atom)

1) P-6m2, 334.1 Å³ per formula unit, energy above the lowest 5 meV/atom
   Mg: 10 to 12 Mg at 2.97–3.24 Å, 0 to 2 Al at 3.08–3.11 Å, 0 to 2 W at 2.98–3.11 Å
   Al: 12 Mg at 3.08–3.11 Å
   W: 12 Mg at 2.98–3.11 Å
2) Amm2, 334.5 Å³ per formula unit, energy above the lowest 0 meV/atom
   Mg: 8 to 12 Mg at 2.98–3.23 Å, 0 to 2 Al at 3.00–3.14 Å, 0 to 2 W at 2.97–3.13 Å
   Al: 10 Mg at 3.00–3.14 Å, 2 W at 3.04 Å
   W: 10 Mg at 2.97–3.13 Å, 2 Al at 3.04 Å